# Relaxed crystal structures (calculated, from a machine-learned potential, ±0.05 eV per atom)

### Gd3Si2BrO8
Space group Ima2 (No. 46), 56 atoms in the conventional cell
Cell: a = 18.030 Å, b = 6.216 Å, c = 6.956 Å
Gd ×8 at 0.4099 0.6276 0.4912; neighbours 7 O at 2.25–2.66 Å, 1 Br at 3.02 Å
Gd ×4 at 0.2500 0.3708 0.7704; neighbours 6 O at 2.34–2.63 Å, 2 Br at 2.89–2.98 Å
Si ×8 at 0.4006 0.1225 0.5014; neighbours 4 O at 1.61–1.66 Å
Br ×4 at 0.2500 0.7586 0.5415; neighbours 4 Gd at 2.89–3.02 Å
O ×8 at 0.3256 0.2779 0.5105; neighbours 1 Si at 1.66 Å, 3 Gd at 2.34–2.66 Å
O ×8 at 0.3842 0.5286 0.8125; neighbours 1 Si at 1.64 Å, 3 Gd at 2.36–2.63 Å
O ×8 at 0.0954 0.9510 0.6744; neighbours 1 Si at 1.61 Å, 2 Gd at 2.26–2.38 Å
O ×8 at 0.4689 0.2894 0.4894; neighbours 1 Si at 1.61 Å, 2 Gd at 2.25–2.36 Å
Volume 194.9 Å³ per formula unit, formation energy -49.06 eV per formula unit

---

### RePO5
Space group C2/c (No. 15), 56 atoms in the conventional cell
Cell: a = 12.228 Å, b = 12.639 Å, c = 5.209 Å, β = 90.16 °
Re ×8 at 0.3512 0.4023 0.7472; neighbours 6 O at 1.81–2.04 Å
P ×8 at 0.1186 0.2731 0.7728; neighbours 4 O at 1.50–1.59 Å
O ×8 at 0.8702 0.1881 0.9262; neighbours 1 P at 1.50 Å, 1 Re at 2.04 Å
O ×4 at 0.0000 0.6766 0.2500; neighbours 2 P at 1.59 Å
O ×8 at 0.8082 0.3677 0.7738; neighbours 1 P at 1.51 Å, 1 Re at 2.00 Å
O ×8 at 0.8691 0.7684 0.9553; neighbours 1 P at 1.52 Å, 1 Re at 2.02 Å
O ×4 at 0.0000 0.9199 0.7500; neighbours 2 Re at 1.83 Å
O ×8 at 0.3324 0.5154 0.5288; neighbours 2 Re at 1.81–1.84 Å
Volume 100.6 Å³ per formula unit, formation energy -13.90 eV per formula unit

---

### EuRu2As2
Space group I4/mmm (No. 139), 10 atoms in the conventional cell
Cell: a = 4.164 Å, c = 10.668 Å
Eu ×2 at 0.5000 0.5000 0.5000; neighbours 10 As at 3.28–3.89 Å, 8 Ru at 3.38 Å, 4 Eu at 4.16 Å
As ×4 at 0.0000 0.0000 0.6352; neighbours 4 Ru at 2.42 Å, 5 Eu at 3.28–3.89 Å
Ru ×4 at 0.5000 0.0000 0.7500; neighbours 4 As at 2.42 Å, 4 Ru at 2.94 Å, 4 Eu at 3.38 Å
Volume 92.5 Å³ per formula unit, formation energy -3.69 eV per formula unit

---

### MgNi8Ti8O24
Space group P1 (No. 1), 41 atoms in the conventional cell
Cell: a = 5.556 Å, b = 8.963 Å, c = 8.982 Å, α = 68.08 °, β = 83.85 °, γ = 84.42 °
Mg ×1 at 0.1146 0.1559 0.6623; neighbours 6 O at 1.94–2.28 Å
Ti ×1 at 0.6934 0.1731 0.1597; neighbours 6 O at 1.92–2.11 Å
Ti ×1 at 0.5407 0.0056 0.5213; neighbours 6 O at 1.82–2.23 Å, 1 Ti at 2.76 Å
Ti ×1 at 0.7785 0.5823 0.0683; neighbours 6 O at 1.84–2.20 Å
Ti ×1 at 0.2873 0.5824 0.5622; neighbours 6 O at 1.83–2.18 Å, 1 Ti at 2.86 Å
Ti ×1 at 0.7156 0.4134 0.4208; neighbours 6 O at 1.74–2.23 Å
Ti ×1 at 0.2040 0.4298 0.9318; neighbours 6 O at 1.82–2.19 Å
Ti ×1 at 0.1519 0.9174 0.4124; neighbours 6 O at 1.89–2.09 Å, 2 Ti at 2.76–2.86 Å
Ti ×1 at 0.6888 0.9317 0.9224; neighbours 6 O at 1.84–2.15 Å
Ni ×1 at 0.2866 0.0672 0.0760; neighbours 6 O at 1.97–2.24 Å
Ni ×1 at 0.1883 0.6746 0.1730; neighbours 6 O at 1.96–2.20 Å
Ni ×1 at 0.4837 0.2424 0.7453; neighbours 6 O at 2.00–2.11 Å
Ni ×1 at 0.2952 0.3335 0.3203; neighbours 6 O at 1.97–2.13 Å
Ni ×1 at 0.6905 0.6616 0.6788; neighbours 6 O at 2.00–2.15 Å
Ni ×1 at 0.8305 0.3339 0.8312; neighbours 6 O at 2.00–2.14 Å
Ni ×1 at 0.7832 0.8133 0.3173; neighbours 6 O at 1.99–2.21 Å
Ni ×1 at 0.2897 0.8195 0.8281; neighbours 6 O at 2.02–2.16 Å
O ×1 at 0.6493 0.3827 0.2147; neighbours 3 Ti at 1.93–2.10 Å, 1 Ni at 2.10 Å
O ×1 at 0.8178 0.0209 0.3754; neighbours 3 Ti at 1.89–2.06 Å, 1 Ni at 2.14 Å
O ×1 at 0.9983 0.2279 0.0365; neighbours 2 Ti at 1.92–2.09 Å, 2 Ni at 2.01 Å
O ×1 at 0.9866 0.2944 0.4559; neighbours 1 Ti at 1.74 Å, 1 Mg at 1.97 Å, 1 Ni at 1.97 Å
O ×1 at 0.1507 0.4785 0.1123; neighbours 2 Ti at 1.82–2.20 Å, 2 Ni at 2.03–2.06 Å
O ×1 at 0.1658 0.3771 0.7171; neighbours 2 Ti at 1.98–2.19 Å, 2 Ni at 2.02 Å, 1 Mg at 2.26 Å
O ×1 at 0.1381 0.8695 0.2255; neighbours 1 Ti at 1.89 Å, 3 Ni at 1.96–2.09 Å
O ×1 at 0.3602 0.1117 0.2962; neighbours 3 Ti at 2.06–2.19 Å, 2 Ni at 2.07–2.24 Å
O ×1 at 0.3406 0.0294 0.8664; neighbours 3 Ni at 2.00–2.08 Å, 1 Ti at 2.08 Å, 1 Mg at 2.21 Å
O ×1 at 0.3438 0.5316 0.3815; neighbours 2 Ti at 1.83–2.23 Å, 2 Ni at 2.06–2.09 Å
O ×1 at 0.4884 0.2141 0.5298; neighbours 2 Ti at 1.89–2.15 Å, 2 Ni at 2.04–2.13 Å, 1 Mg at 2.28 Å
O ×1 at 0.5032 0.7175 0.0254; neighbours 2 Ti at 1.84–2.11 Å, 2 Ni at 2.05–2.10 Å
O ×1 at 0.4860 0.2843 0.9611; neighbours 2 Ti at 1.91–2.10 Å, 3 Ni at 2.11–2.18 Å
O ×1 at 0.4811 0.7853 0.4747; neighbours 2 Ni at 2.05–2.15 Å, 3 Ti at 2.05–2.23 Å
O ×1 at 0.6424 0.4577 0.6183; neighbours 2 Ti at 1.95–2.18 Å, 3 Ni at 2.07–2.14 Å
O ×1 at 0.6430 0.9681 0.1147; neighbours 2 Ti at 1.86–2.07 Å, 2 Ni at 2.01–2.10 Å
O ×1 at 0.6502 0.8751 0.7144; neighbours 2 Ti at 1.82–2.15 Å, 2 Ni at 2.04–2.16 Å
O ×1 at 0.8116 0.1260 0.7957; neighbours 1 Ti at 1.84 Å, 1 Mg at 1.94 Å, 2 Ni at 2.02 Å
O ×1 at 0.8328 0.6098 0.2751; neighbours 2 Ti at 1.89–2.02 Å, 2 Ni at 1.99–2.13 Å
O ×1 at 0.8543 0.5300 0.8828; neighbours 2 Ti at 1.89–2.08 Å, 2 Ni at 2.00–2.03 Å
O ×1 at 0.9935 0.7077 0.5320; neighbours 2 Ti at 1.87–2.02 Å, 2 Ni at 2.00–2.21 Å
O ×1 at 0.9643 0.7835 0.9673; neighbours 2 Ti at 1.90–2.02 Å, 2 Ni at 2.06–2.20 Å
O ×1 at 0.1996 0.9629 0.6049; neighbours 2 Ti at 1.97 Å, 1 Mg at 1.98 Å, 1 Ni at 2.02 Å
O ×1 at 0.3392 0.6121 0.7806; neighbours 2 Ti at 1.86–2.13 Å, 2 Ni at 2.04–2.08 Å
Volume 411.8 Å³ per formula unit, formation energy -99.80 eV per formula unit

---

### MgPr4Co
Space group F-43m (No. 216), 96 atoms in the conventional cell
Cell: a = 13.877 Å
Pr ×16 at 0.9051 0.5949 0.5949; neighbours 3 Co at 2.86 Å, 9 Pr at 3.54–3.75 Å, 3 Mg at 3.57 Å
Pr ×24 at 0.0000 0.5000 0.1881; neighbours 2 Mg at 3.37 Å, 2 Co at 3.54 Å, 10 Pr at 3.54–3.69 Å
Pr ×24 at 0.9376 0.7500 0.2500; neighbours 2 Co at 2.82 Å, 2 Mg at 3.59 Å, 10 Pr at 3.68–3.75 Å
Mg ×16 at 0.8285 0.8285 0.6715; neighbours 3 Mg at 3.08 Å, 9 Pr at 3.37–3.59 Å
Co ×16 at 0.6101 0.6101 0.1101; neighbours 9 Pr at 2.82–3.54 Å
Volume 167.0 Å³ per formula unit, formation energy -0.67 eV per formula unit

---

### CsCN
Space group P2_12_12_1 (No. 19), 24 atoms in the conventional cell
Cell: a = 4.865 Å, b = 8.493 Å, c = 16.929 Å
Cs ×4 at 0.7439 0.6251 0.3710; neighbours 4 N at 3.25–3.51 Å
Cs ×4 at 0.2284 0.1320 0.3786; neighbours 5 N at 3.15–3.65 Å
C ×4 at 0.7073 0.9860 0.2586; neighbours 1 N at 1.18 Å
C ×4 at 0.7147 0.9429 0.4852; neighbours 1 N at 1.18 Å
N ×4 at 0.8955 0.9027 0.2460; neighbours 1 C at 1.18 Å, 4 Cs at 3.18–3.38 Å
N ×4 at 0.7744 0.0561 0.5214; neighbours 1 C at 1.18 Å, 5 Cs at 3.15–3.65 Å
Volume 87.4 Å³ per formula unit, formation energy -1.17 eV per formula unit